# Lowest-energy products of mixtures of solids, 0 K (computed, from a machine-learned potential)

2 AuF3 + 3 Zn -> 2 Au + 3 ZnF2   -377 ± 5 kcal/mol
CoI2 + SnI2: no products of lower energy found
TiCl4 + AuCl3: no products of lower energy found
IrTe2 + PtTe2: no products of lower energy found


2 AuF3 + 3 Mg → 2 Au + 3 MgF2   -27.38 ± 0.2 eV
Hg2I2 + Fe: no products of lower energy found
SrTe + Mg: no products of lower energy found
WBr6 + PBr3: no products of lower energy found
MgSe + W: no products of lower energy found
ZnS + GeS2: no products of lower energy found
GeBr4 + 3 Co → 2 CoBr2 + CoGe   -1.06 ± 0.16 eV
SmI3 + BeI2: no products of lower energy found


AuF3 + UF6: no products of lower energy found
Bi2Te3 + Gd2Te3: no products of lower energy found
AgI + PmI3: no products of lower energy found
Y2Te3 + EuTe: no products of lower energy found
Nb2O5 + WO2: no products of lower energy found
4 IrCl3 + 3 Sn → 4 Ir + 3 SnCl4   -615 ± 40 kJ/mol


# L2Au5F21, L = La, Pr, Nd, Sm and Gd, space group P4_12_12 (No. 92) (±0.7 kcal/mol per atom)

compound	a (Å)	c (Å)	volume per formula unit (Å³)	energy of formation (kcal/mol)
La2Au5F21	8.360	25.864	451.9	-1292
Pr2Au5F21	8.271	25.668	439.0	-1278
Nd2Au5F21	8.243	25.564	434.2	-1279
Sm2Au5F21	8.192	25.453	427.0	-1277
Gd2Au5F21	8.148	25.337	420.6	-1277


# Bond lengths by coordination number

bond: Au(III)–F, Au(III)–F
neighbours: 4, 6
average length, median (Å): 1.92, 2.09
average length, middle 80% (Å): 1.91–1.93, 2.08–2.10
crystals: 21, 21
example: RbAuF4, Cs2KAuF6


# Lowest-energy products of mixtures of solids, 0 K

2 AuF3 + 6 Hg → 2 Au + 3 Hg2F2
Formation energies (kcal/mol): AuF3 -88.5; Hg 0.0; Au 0.0; Hg2F2 -116.7.
ΔE = 2×(0.0) + 3×(-116.7) − 2×(-88.5) − 6×(0.0) ≈ -173 ± 6 kcal/mol

NbCl5 + VCl5: no products of lower energy found

CrI3 + CdI2: no products of lower energy found

Sr3N2 + TmN: no products of lower energy found

TbF3 + Gd: no products of lower energy found

2 Ca3N2 + Zn3N2 → 3 Ca2ZnN2
Formation energies (kcal/mol): Ca3N2 -97; Zn3N2 -6; Ca2ZnN2 -88.
ΔE = 3×(-88) − 2×(-97) − 1×(-6) = -64 ± 12 kcal/mol

DyI3 + Hg: no products of lower energy found

Sb2O3 + 2 Sc → 2 Sb + Sc2O3
Formation energies (kcal/mol): Sb2O3 -170.8; Sc 0.0; Sb 0.0; Sc2O3 -459.5.
ΔE = 2×(0.0) + 1×(-459.5) − 1×(-170.8) − 2×(0.0) ≈ -289 ± 3 kcal/mol

YbCl3 + Re: no products of lower energy found

NdCl3 + LuCl3: no products of lower energy found


# Reaction energies between solids at 0 K

5 AuF3 + 2 YF3 → Y2Au5F21
Formation energies (kJ/mol): AuF3 -370.2; YF3 -1734.3; Y2Au5F21 -5391.5.
ΔE = 1×(-5391.5) − 5×(-370.2) − 2×(-1734.3) ≈ -72 ± 20 kJ/mol

Al2Te3 + Na2Te → 2 NaAlTe2
Formation energies (kJ/mol): Al2Te3 -273; Na2Te -321; NaAlTe2 -326.
ΔE = 2×(-326) − 1×(-273) − 1×(-321) = -58 ± 20 kJ/mol

MoO3 + Dy2O3 → Dy2MoO6
Formation energies (kJ/mol): MoO3 -753.0; Dy2O3 -1871.3; Dy2MoO6 -2755.6.
ΔE = 1×(-2755.6) − 1×(-753.0) − 1×(-1871.3) ≈ -131 ± 14 kJ/mol


# Lowest-energy products of mixtures of solids, 0 K

AuF3 + 3 Ag ⟶ Au + 3 AgF   -2.51 ± 0.14 eV
3 MnTe + 2 Ce ⟶ 3 Mn + Ce2Te3   -5.28 ± 0.3 eV
Ce2Se3 + Fe: no products of lower energy found
NdI3 + BI3: no products of lower energy found
CaO + Ir: no products of lower energy found
Cs2O + Eu2O3: no products of lower energy found
KCl + ZrCl4: no products of lower energy found
MoS2 + 2 Eu ⟶ Mo + 2 EuS   -7.03 ± 0.17 eV
3 ZnO + 2 Eu ⟶ 3 Zn + Eu2O3   -6.32 ± 0.16 eV
12 TiI4 + 16 Rh ⟶ 7 RhI3 + 9 TiI3 + 3 TiRh3   -2.19 ± 0.8 eV


# Crystal structures

### Na2AuSbF6
Space group P1 (No. 1), 10 atoms in the conventional cell
Cell: a = 6.188 Å, b = 6.224 Å, c = 6.369 Å, α = 90.81 °, β = 116.63 °, γ = 114.70 °
Na ×1; neighbours 5 F at 2.25–2.57 Å
Na ×1; neighbours 5 F at 2.17–2.35 Å
Sb ×1; neighbours 5 F at 1.93–2.32 Å
Au ×1; neighbours 2 F at 1.98–2.00 Å
F ×1; neighbours 1 Sb at 1.93 Å, 1 Na at 2.27 Å
F ×1; neighbours 1 Sb at 1.98 Å, 1 Na at 2.30 Å
F ×1; neighbours 1 Au at 1.98 Å, 2 Na at 2.27–2.29 Å
F ×1; neighbours 1 Sb at 2.07 Å, 2 Na at 2.24–2.33 Å
F ×1; neighbours 1 Au at 2.00 Å, 1 Sb at 2.32 Å, 2 Na at 2.35–2.57 Å
F ×1; neighbours 2 Na at 2.17–2.25 Å, 1 Sb at 2.19 Å
Volume 193.0 Å³ per formula unit, formation energy -495 kcal/mol

### Na2AuTiF6
Space group Fm-3m (No. 225), 40 atoms in the conventional cell
Cell: a = 8.961 Å
Na ×8
Ti ×4; neighbours 6 F at 1.86 Å
Au ×4
F ×24; neighbours 1 Ti at 1.86 Å
Volume 179.9 Å³ per formula unit, formation energy -553 kcal/mol

### Na2AuVF6
Space group Fm-3m (No. 225), 40 atoms in the conventional cell
Cell: a = 8.593 Å
Na ×8
V ×4; neighbours 6 F at 1.92 Å
Au ×4; neighbours 6 F at 2.38 Å
F ×24; neighbours 1 V at 1.92 Å, 1 Au at 2.38 Å
Volume 158.6 Å³ per formula unit, formation energy -532 kcal/mol
Same arrangement of atoms: RbK2CeI6, KNa2CrF6

### Rb2AuNbF6
Space group Fm-3m (No. 225), 40 atoms in the conventional cell
Cell: a = 9.952 Å
Rb ×8; neighbours 12 F at 3.57 Å
Nb ×4; neighbours 6 F at 1.89 Å
Au ×4
F ×24; neighbours 1 Nb at 1.89 Å, 4 Rb at 3.57 Å
Volume 246.4 Å³ per formula unit, formation energy -559 kcal/mol

### AuS3O9F3
Space group P2_1/c (No. 14), 64 atoms in the conventional cell
Cell: a = 10.255 Å, b = 9.370 Å, c = 9.563 Å, β = 91.22 °
Au ×4; neighbours 4 O at 1.96–2.02 Å
S ×4; neighbours 3 O at 1.41–1.54 Å, 1 F at 1.54 Å
S ×4; neighbours 3 O at 1.40–1.48 Å, 1 F at 1.52 Å
S ×4; neighbours 3 O at 1.41–1.53 Å, 1 F at 1.54 Å
O ×4; neighbours 1 S at 1.47 Å, 1 Au at 2.02 Å
O ×4; neighbours 1 S at 1.54 Å, 1 Au at 1.96 Å
O ×4; neighbours 1 S at 1.53 Å, 1 Au at 1.96 Å
O ×4; neighbours 1 S at 1.41 Å
O ×4; neighbours 1 S at 1.41 Å
O ×4; neighbours 1 S at 1.42 Å
O ×4; neighbours 1 S at 1.41 Å
O ×4; neighbours 1 S at 1.48 Å, 1 Au at 2.01 Å
O ×4; neighbours 1 S at 1.40 Å
F ×4; neighbours 1 S at 1.54 Å
F ×4; neighbours 1 S at 1.54 Å
F ×4; neighbours 1 S at 1.52 Å
Volume 229.7 Å³ per formula unit, formation energy -479 kcal/mol

### Rb3AuF6
Space group Fm-3m (No. 225), 40 atoms in the conventional cell
Cell: a = 9.296 Å
Rb ×8; neighbours 12 F at 3.30 Å
Rb ×4; neighbours 6 F at 2.57 Å
Au ×4; neighbours 6 F at 2.08 Å
F ×24; neighbours 1 Au at 2.08 Å, 5 Rb at 2.57–3.30 Å
Volume 200.8 Å³ per formula unit, formation energy -490 kcal/mol
Same arrangement of atoms: Rb3LaBr6, K3TlBr6, K3MoCl6, K3TmF6

### Rb2TlAuF6
Space group Fm-3m (No. 225), 40 atoms in the conventional cell
Cell: a = 9.074 Å
Rb ×8; neighbours 12 F at 3.21 Å
Tl ×4; neighbours 6 F at 2.13 Å
Au ×4; neighbours 6 F at 2.40 Å
F ×24; neighbours 1 Tl at 2.13 Å, 1 Au at 2.40 Å, 4 Rb at 3.21 Å
Volume 186.8 Å³ per formula unit, formation energy -458 kcal/mol
Same arrangement of atoms: Cs2AgPrCl6, Rb2NaRhF6, K2NaPrCl6, Eu2YTaO6

### Rb2AuVF6
Space group Fm-3m (No. 225), 40 atoms in the conventional cell
Cell: a = 8.708 Å
Rb ×8; neighbours 12 F at 3.09 Å
V ×4; neighbours 6 F at 1.93 Å
Au ×4
F ×24; neighbours 1 V at 1.93 Å, 4 Rb at 3.09 Å
Volume 165.1 Å³ per formula unit, formation energy -585 kcal/mol


# Coordination of Au by F alone, 171 crystal sites

neighbours: 4, 6, 2, other
share: 58%, 35%, 6%, 1%